# Crystal structure (calculated, from a machine-learned potential, ±0.03 eV/atom)

### LiV2F5
Space group Cmcm (No. 63), 32 atoms in the conventional cell
Cell: a = 4.087 Å, b = 9.854 Å, c = 10.172 Å
Li ×4 at 0.0000 0.1779 0.7500
V ×8 at 0.0000 0.1446 0.0638
F ×8 at 0.0000 0.3245 0.5547
F ×8 at 0.0000 0.0552 0.6179
F ×4 at 0.0000 0.2354 0.2500
Volume 102.4 Å³ per formula unit, formation energy -2.922 eV/atom